Relaxed crystal structure (calculated, ±0.03 eV per atom)

### Na6In4Sn4Si5S7O48
Space group P1 (No. 1), 222 atoms in the conventional cell
Cell: a = 8.720 Å, b = 15.120 Å, c = 22.447 Å, α = 90.46 °, β = 90.09 °, γ = 90.10 °
Na: neighbours 5 to 9 O at 2.14–3.01 Å
In: neighbours 6 O at 1.95–2.46 Å
Si: neighbours 4 O at 1.57–1.67 Å
Sn: neighbours 6 O at 1.89–2.33 Å
S: neighbours 4 O at 1.43–1.49 Å
O: neighbours 0 to 1 S at 1.43–1.49 Å, 0 to 1 In at 1.95–2.46 Å, 0 to 2 Na at 2.14–3.01 Å, 0 to 1 Sn at 1.89–2.33 Å, 0 to 1 Si at 1.57–1.67 Å
Volume 986.5 Å³ per formula unit, formation energy -152.27 eV per formula unit